## Crystal structures (calculated, from a machine-learned potential, ±0.05 eV per atom)

### YH4PO6
Space group C2/c (No. 15), 48 atoms in the conventional cell
Cell: a = 6.124 Å, b = 14.901 Å, c = 5.557 Å, β = 115.48 °
Y ×4 at 0.5000 0.6707 0.7500; neighbours 8 O at 2.26–2.45 Å
P ×4 at 0.0000 0.6696 0.7500; neighbours 4 O at 1.53 Å
H ×8 at 0.7455 0.5857 0.2629; neighbours 1 O at 0.98 Å
H ×8 at 0.7474 0.5029 0.0876; neighbours 1 O at 0.98 Å
O ×8 at 0.2232 0.6130 0.9178; neighbours 1 P at 1.53 Å, 1 Y at 2.42 Å
O ×8 at 0.0864 0.7280 0.5799; neighbours 1 P at 1.54 Å, 2 Y at 2.26–2.45 Å
O ×8 at 0.7188 0.5676 0.0826; neighbours 2 H at 0.98 Å, 1 Y at 2.33 Å
Volume 114.5 Å³ per formula unit, formation energy -27.22 eV per formula unit

### YbH6P3O6
Space group C2/m (No. 12), 64 atoms in the conventional cell
Cell: a = 13.981 Å, b = 5.669 Å, c = 11.920 Å, β = 122.26 °
Yb ×2 at 0.5000 0.0000 0.0000; neighbours 6 O at 2.19 Å
Yb ×2 at 0.5000 0.0000 0.5000; neighbours 6 O at 2.19 Å
P ×4 at 0.8144 0.0000 0.9015; neighbours 2 H at 1.40 Å, 2 O at 1.51 Å
P ×4 at 0.4161 0.5000 0.2836; neighbours 2 H at 1.39 Å, 2 O at 1.51 Å
P ×4 at 0.6646 0.0000 0.3549; neighbours 2 H at 1.40 Å, 2 O at 1.51 Å
H ×4 at 0.7109 0.0000 0.8932; neighbours 1 P at 1.40 Å
H ×4 at 0.7865 0.0000 0.7700; neighbours 1 P at 1.40 Å
H ×4 at 0.5138 0.5000 0.2780; neighbours 1 P at 1.40 Å
H ×4 at 0.3263 0.5000 0.1515; neighbours 1 P at 1.39 Å
H ×8 at 0.2334 0.3049 0.3761; neighbours 1 P at 1.40 Å
O ×8 at 0.8756 0.2265 0.9671; neighbours 1 P at 1.51 Å, 1 Yb at 2.20 Å
O ×8 at 0.4113 0.2743 0.3473; neighbours 1 P at 1.51 Å, 1 Yb at 2.20 Å
O ×4 at 0.5659 0.0000 0.2133; neighbours 1 P at 1.51 Å, 1 Yb at 2.19 Å
O ×4 at 0.6364 0.0000 0.4608; neighbours 1 P at 1.51 Å, 1 Yb at 2.19 Å
Volume 199.7 Å³ per formula unit, formation energy -25.87 eV per formula unit

### Zn3H4P2O8
Space group P-1 (No. 2), 17 atoms in the conventional cell
Cell: a = 5.334 Å, b = 5.845 Å, c = 7.579 Å, α = 112.51 °, β = 104.97 °, γ = 90.15 °
Zn ×1 at 0.0000 0.0000 0.0000; neighbours 4 O at 2.00 Å
Zn ×2 at 0.1297 0.6827 0.3645; neighbours 4 O at 1.92–1.97 Å
P ×2 at 0.2742 0.1889 0.3769; neighbours 4 O at 1.50–1.58 Å
H ×2 at 0.4971 0.2771 0.0457
H ×2 at 0.5281 0.7797 0.0648
O ×2 at 0.1481 0.9138 0.2341; neighbours 1 P at 1.58 Å, 2 Zn at 1.97–2.00 Å
O ×2 at 0.1933 0.2805 0.5660; neighbours 1 P at 1.50 Å, 1 Zn at 1.92 Å
O ×2 at 0.5649 0.2079 0.4104; neighbours 1 P at 1.50 Å, 1 Zn at 1.92 Å
O ×2 at 0.1445 0.3215 0.2350; neighbours 1 P at 1.58 Å, 2 Zn at 1.97–2.00 Å
Volume 209.5 Å³ per formula unit, formation energy -28.71 eV per formula unit

### Zn3H6P6O19
Space group P-1 (No. 2), 68 atoms in the conventional cell
Cell: a = 7.874 Å, b = 12.432 Å, c = 12.445 Å, α = 115.64 °, β = 102.28 °, γ = 101.82 °
Zn ×2 at 0.5703 0.6611 0.4200; neighbours 6 O at 2.02–2.14 Å
Zn ×2 at 0.9080 0.7597 0.3390; neighbours 6 O at 2.02–2.14 Å
Zn ×2 at 0.1504 0.5806 0.2407; neighbours 6 O at 2.02–2.14 Å
P ×2 at 0.9253 0.6607 0.0489; neighbours 1 H at 1.39 Å, 3 O at 1.49–1.58 Å
P ×2 at 0.2694 0.3891 0.3388; neighbours 1 H at 1.39 Å, 3 O at 1.49–1.58 Å
P ×2 at 0.8765 0.9498 0.6115; neighbours 1 H at 1.39 Å, 3 O at 1.49–1.58 Å
P ×2 at 0.2498 0.5399 0.7480; neighbours 1 H at 1.38 Å, 3 O at 1.51–1.57 Å
P ×2 at 0.7123 0.2077 0.4595; neighbours 1 H at 1.38 Å, 3 O at 1.51–1.57 Å
P ×2 at 0.5048 0.2514 0.7925; neighbours 1 H at 1.38 Å, 3 O at 1.51–1.57 Å
H ×2 at 0.2433 0.0535 0.3220; neighbours 1 P at 1.39 Å
H ×2 at 0.1905 0.2685 0.9477; neighbours 1 P at 1.39 Å
H ×2 at 0.9147 0.6797 0.7348; neighbours 1 P at 1.39 Å
H ×2 at 0.4119 0.6327 0.8409; neighbours 1 P at 1.38 Å
H ×2 at 0.7822 0.2083 0.3667; neighbours 1 P at 1.38 Å
H ×2 at 0.5764 0.1589 0.7934; neighbours 1 P at 1.38 Å
O ×2 at 0.9809 0.6680 0.1768; neighbours 1 P at 1.51 Å, 2 Zn at 2.11 Å
O ×2 at 0.3157 0.5102 0.3327; neighbours 1 P at 1.51 Å, 2 Zn at 2.11 Å
O ×2 at 0.8038 0.8232 0.4902; neighbours 1 P at 1.51 Å, 2 Zn at 2.12 Å
O ×2 at 0.8436 0.5349 0.9315; neighbours 1 P at 1.49 Å, 1 Zn at 2.02 Å
O ×2 at 0.3087 0.3960 0.4642; neighbours 1 P at 1.49 Å, 1 Zn at 2.02 Å
O ×2 at 0.9148 0.0685 0.6048; neighbours 1 P at 1.49 Å, 1 Zn at 2.02 Å
O ×2 at 0.1119 0.7315 0.0430; neighbours 1 P at 1.58 Å
O ×2 at 0.3912 0.3153 0.2708; neighbours 1 P at 1.58 Å
O ×2 at 0.0687 0.9555 0.6893; neighbours 1 P at 1.58 Å
O ×2 at 0.2817 0.4139 0.6997; neighbours 1 P at 1.51 Å, 2 Zn at 2.11–2.14 Å
O ×2 at 0.8684 0.2850 0.5856; neighbours 1 P at 1.51 Å, 2 Zn at 2.11–2.14 Å
O ×2 at 0.5831 0.2996 0.7145; neighbours 1 P at 1.51 Å, 2 Zn at 2.11–2.14 Å
O ×2 at 0.0895 0.5505 0.7955; neighbours 1 P at 1.51 Å, 1 Zn at 2.04 Å
O ×2 at 0.5406 0.2442 0.4488; neighbours 1 P at 1.51 Å, 1 Zn at 2.04 Å
O ×2 at 0.2974 0.2035 0.7555; neighbours 1 P at 1.51 Å, 1 Zn at 2.04 Å
O ×2 at 0.1855 0.5752 0.6432; neighbours 1 P at 1.57 Å
O ×2 at 0.6149 0.0677 0.4239; neighbours 1 P at 1.57 Å
O ×2 at 0.5445 0.3561 0.9320; neighbours 1 P at 1.57 Å
O ×2 at 0.0631 0.0461 0.0430; neighbours 1 O at 1.21 Å
Volume 505.2 Å³ per formula unit, formation energy -44.28 eV per formula unit

### ZnH8P2O10
Space group P-1 (No. 2), 42 atoms in the conventional cell
Cell: a = 7.037 Å, b = 7.079 Å, c = 8.614 Å, α = 101.23 °, β = 106.02 °, γ = 96.58 °
Zn ×1 at 0.0000 0.0000 0.0000; neighbours 6 O at 2.07–2.10 Å
Zn ×1 at 0.0000 0.5000 0.5000; neighbours 6 O at 2.01–2.19 Å
P ×2 at 0.2680 0.6720 0.9155; neighbours 4 O at 1.47–1.60 Å
P ×2 at 0.3417 0.4042 0.1302; neighbours 4 O at 1.48–1.59 Å
H ×2 at 0.9801 0.1452 0.7212; neighbours 1 O at 0.97 Å
H ×2 at 0.1704 0.0441 0.7592; neighbours 1 O at 0.97 Å
H ×2 at 0.2560 0.8245 0.5224; neighbours 1 O at 0.98 Å
H ×2 at 0.2716 0.6708 0.3728; neighbours 1 O at 0.98 Å
H ×2 at 0.1998 0.2676 0.3691; neighbours 1 O at 0.98 Å
H ×2 at 0.3311 0.3708 0.5545; neighbours 1 O at 0.97 Å
H ×2 at 0.4312 0.1533 0.6867; neighbours 1 O at 0.97 Å
H ×2 at 0.5180 0.0150 0.7885; neighbours 1 O at 0.97 Å
O ×2 at 0.2140 0.4820 0.9801; neighbours 2 P at 1.59 Å
O ×2 at 0.5057 0.6941 0.9521; neighbours 2 P at 1.59 Å
O ×2 at 0.2384 0.8481 0.0258; neighbours 1 P at 1.49 Å, 1 Zn at 2.08 Å
O ×2 at 0.1663 0.6275 0.7357; neighbours 1 P at 1.47 Å, 1 Zn at 2.01 Å
O ×2 at 0.4468 0.5708 0.2753; neighbours 1 P at 1.49 Å
O ×2 at 0.2068 0.2457 0.1577; neighbours 1 P at 1.48 Å, 1 Zn at 2.10 Å
O ×2 at 0.0473 0.0611 0.7865; neighbours 2 H at 0.97 Å, 1 Zn at 2.07 Å
O ×2 at 0.1754 0.7224 0.4248; neighbours 2 H at 0.98 Å, 1 Zn at 2.19 Å
O ×2 at 0.1962 0.3102 0.4828; neighbours 2 H at 0.97 Å, 1 Zn at 2.05 Å
O ×2 at 0.4014 0.0208 0.6986; neighbours 2 H at 0.97 Å
Volume 199.0 Å³ per formula unit, formation energy -34.90 eV per formula unit

### Zn2H12P2O11
Space group P-1 (No. 2), 54 atoms in the conventional cell
Cell: a = 7.450 Å, b = 7.574 Å, c = 9.421 Å, α = 88.72 °, β = 89.52 °, γ = 86.92 °
Zn ×1 at 0.0000 0.0000 0.0000; neighbours 6 O at 1.98–2.14 Å
Zn ×2 at 0.5002 0.0008 0.2501; neighbours 4 O at 1.95–2.00 Å
Zn ×1 at 0.5000 0.5000 0.5000; neighbours 6 O at 2.00–2.14 Å
P ×2 at 0.3700 0.2223 0.0116; neighbours 1 H at 1.40 Å, 3 O at 1.50–1.55 Å
P ×2 at 0.7291 0.1091 0.4859; neighbours 1 H at 1.40 Å, 3 O at 1.50–1.54 Å
H ×2 at 0.9035 0.1678 0.4745; neighbours 1 P at 1.40 Å
H ×2 at 0.2813 0.3894 0.0151; neighbours 1 P at 1.40 Å
H ×2 at 0.7473 0.2409 0.0970; neighbours 1 O at 0.97 Å
H ×2 at 0.9279 0.3197 0.1451; neighbours 1 O at 0.97 Å
H ×2 at 0.1087 0.9081 0.2532; neighbours 1 O at 0.98 Å
H ×2 at 0.9002 0.9082 0.2624; neighbours 1 O at 0.98 Å
H ×2 at 0.8395 0.5586 0.3937; neighbours 1 O at 0.98 Å
H ×2 at 0.7399 0.7351 0.4390; neighbours 1 O at 0.97 Å
H ×2 at 0.4593 0.4107 0.2416; neighbours 1 O at 0.98 Å
H ×2 at 0.4577 0.6165 0.2284; neighbours 1 O at 0.98 Å
H ×2 at 0.1264 0.4691 0.3087; neighbours 1 O at 0.97 Å
H ×2 at 0.0234 0.6106 0.2182; neighbours 1 O at 0.97 Å
O ×2 at 0.8764 0.2388 0.0800; neighbours 2 H at 0.97 Å, 1 Zn at 2.13 Å
O ×2 at 0.2419 0.0800 0.0433; neighbours 1 P at 1.50 Å, 1 Zn at 1.98 Å
O ×2 at 0.0030 0.8690 0.2037; neighbours 2 H at 0.98 Å, 1 Zn at 2.14 Å
O ×2 at 0.7163 0.9644 0.3744; neighbours 1 P at 1.54 Å, 1 Zn at 2.00 Å
O ×2 at 0.5096 0.2193 0.1323; neighbours 1 P at 1.55 Å, 1 Zn at 1.98 Å
O ×2 at 0.2841 0.9661 0.3629; neighbours 1 P at 1.53 Å, 1 Zn at 1.95 Å
O ×2 at 0.4575 0.2111 0.8651; neighbours 1 P at 1.52 Å, 1 Zn at 1.97 Å
O ×2 at 0.7552 0.6095 0.4634; neighbours 2 H at 0.97 Å, 1 Zn at 2.14 Å
O ×2 at 0.4143 0.5190 0.2871; neighbours 2 H at 0.98 Å, 1 Zn at 2.11 Å
O ×2 at 0.5943 0.2573 0.4506; neighbours 1 P at 1.50 Å, 1 Zn at 2.00 Å
O ×2 at 0.0119 0.4943 0.2623; neighbours 2 H at 0.97 Å
Volume 265.3 Å³ per formula unit, formation energy -39.29 eV per formula unit